# Crystal structures (calculated, ±0.07 eV per atom)

N2F
Space group P1 (No. 1), 24 atoms in the conventional cell
Cell: a = 3.785 Å, b = 7.224 Å, c = 17.322 Å, α = 90.59 °, β = 92.01 °, γ = 90.06 °
N ×1; neighbours 1 N at 1.10 Å
N ×1; neighbours 1 N at 1.10 Å
N ×1; neighbours 1 N at 1.10 Å
N ×1; neighbours 1 N at 1.10 Å
N ×1; neighbours 1 N at 1.10 Å
N ×1; neighbours 1 N at 1.10 Å
N ×1; neighbours 1 N at 1.10 Å
N ×1; neighbours 1 N at 1.10 Å
N ×1; neighbours 1 N at 1.10 Å
N ×1; neighbours 1 N at 1.10 Å
N ×1; neighbours 1 N at 1.10 Å
N ×1; neighbours 1 N at 1.10 Å
N ×1; neighbours 1 N at 1.10 Å
N ×1; neighbours 1 N at 1.10 Å
N ×1; neighbours 1 N at 1.10 Å
N ×1; neighbours 1 N at 1.10 Å
F ×1
F ×1
F ×1
F ×1
F ×1
F ×1
F ×1
F ×1
Volume 59.2 Å³ per formula unit, formation energy −0.13 eV per formula unit

ZnWGe2O6
Space group P2_1/c (No. 14), 40 atoms in the conventional cell
Cell: a = 12.042 Å, b = 8.412 Å, c = 5.107 Å, β = 100.14 °
Zn ×4; neighbours 4 O at 1.96–2.17 Å
Ge ×4; neighbours 3 O at 1.88–1.96 Å
Ge ×4; neighbours 4 O at 1.69–1.77 Å
W ×4; neighbours 6 O at 1.94–2.09 Å, 2 W at 2.78 Å
O ×4; neighbours 2 Ge at 1.77 Å, 1 Zn at 2.17 Å
O ×4; neighbours 2 Ge at 1.88–1.96 Å, 1 Zn at 1.96 Å
O ×4; neighbours 1 Ge at 1.69 Å, 1 W at 2.04 Å
O ×4; neighbours 1 Ge at 1.92 Å, 1 W at 1.94 Å, 1 Zn at 1.96 Å
O ×4; neighbours 2 W at 1.94–2.09 Å, 1 Zn at 2.03 Å
O ×4; neighbours 1 Ge at 1.74 Å, 2 W at 2.08–2.09 Å
Volume 127.3 Å³ per formula unit, formation energy −17.18 eV per formula unit

PdTeI2
Space group P-1 (No. 2), 8 atoms in the conventional cell
Cell: a = 4.277 Å, b = 7.033 Å, c = 8.933 Å, α = 69.00 °, β = 82.29 °, γ = 83.32 °
Te ×2; neighbours 2 Pd at 2.58 Å, 1 I at 2.77 Å
Pd ×2; neighbours 2 Te at 2.58 Å, 3 I at 2.69–3.32 Å
I ×2; neighbours 3 Pd at 2.69–3.32 Å
I ×2; neighbours 1 Te at 2.77 Å
Volume 124.0 Å³ per formula unit, formation energy −1.04 eV per formula unit

PuPd2Si2
Space group I4/mmm (No. 139), 10 atoms in the conventional cell
Cell: a = 4.067 Å, c = 10.152 Å
Pu ×2; neighbours 8 Si at 3.10 Å, 8 Pd at 3.25 Å, 4 Pu at 4.07 Å
Si ×4; neighbours 1 Si at 2.33 Å, 4 Pd at 2.45 Å, 4 Pu at 3.10 Å
Pd ×4; neighbours 4 Si at 2.45 Å, 4 Pd at 2.88 Å, 4 Pu at 3.25 Å
Volume 83.9 Å³ per formula unit, formation energy −4.28 eV per formula unit
Same arrangement of atoms: CaCu2Ge2, CaPd2Ge2, TbMn2Si2, CaPd2Si2

Ca2AlH10BrO8
Space group P-1 (No. 2), 44 atoms in the conventional cell
Cell: a = 5.723 Å, b = 8.721 Å, c = 9.958 Å, α = 102.94 °, β = 90.10 °, γ = 108.55 °
Ca ×2; neighbours 7 O at 2.34–2.47 Å
Ca ×2; neighbours 7 O at 2.34–2.47 Å
Al ×2; neighbours 6 O at 1.90 Å
H ×2; neighbours 1 O at 0.97 Å
H ×2; neighbours 1 O at 0.97 Å
H ×2; neighbours 1 O at 0.96 Å
H ×2; neighbours 1 O at 0.96 Å
H ×2; neighbours 1 O at 0.96 Å
H ×2; neighbours 1 O at 0.97 Å
H ×2; neighbours 1 O at 0.97 Å
H ×2; neighbours 1 O at 0.96 Å
H ×2; neighbours 1 O at 0.96 Å
H ×2; neighbours 1 O at 0.96 Å
Br ×1
Br ×1
O ×2; neighbours 2 H at 0.97 Å, 1 Ca at 2.47 Å
O ×2; neighbours 1 H at 0.96 Å, 1 Al at 1.90 Å, 2 Ca at 2.35–2.45 Å
O ×2; neighbours 1 H at 0.96 Å, 1 Al at 1.91 Å, 2 Ca at 2.36–2.43 Å
O ×2; neighbours 1 H at 0.96 Å, 1 Al at 1.90 Å, 2 Ca at 2.35–2.44 Å
O ×2; neighbours 2 H at 0.97 Å, 1 Ca at 2.47 Å
O ×2; neighbours 1 H at 0.96 Å, 1 Al at 1.91 Å, 2 Ca at 2.34–2.45 Å
O ×2; neighbours 1 H at 0.96 Å, 1 Al at 1.91 Å, 2 Ca at 2.34–2.47 Å
O ×2; neighbours 1 H at 0.96 Å, 1 Al at 1.91 Å, 2 Ca at 2.34–2.45 Å
Volume 228.9 Å³ per formula unit, formation energy −40.51 eV per formula unit

NiPO4
Space group C2/c (No. 15), 24 atoms in the conventional cell
Cell: a = 5.150 Å, b = 7.508 Å, c = 6.063 Å, β = 93.41 °
Ni ×4; neighbours 6 O at 1.83–2.12 Å
P ×4; neighbours 4 O at 1.51–1.57 Å
O ×8; neighbours 1 P at 1.51 Å, 1 Ni at 1.83 Å
O ×8; neighbours 1 P at 1.57 Å, 2 Ni at 1.92–2.12 Å
Volume 58.5 Å³ per formula unit, formation energy −10.82 eV per formula unit